## Relaxed crystal structures (calculated, ±5 kJ/mol per atom)

### W2B
Space group I4/mcm (No. 140), 12 atoms in the conventional cell
Cell: a = 5.562 Å, c = 4.732 Å
B ×4 at 0.5000 0.5000 0.2500; neighbours 8 W at 2.38 Å
W ×8 at 0.8300 0.6700 0.5000; neighbours 4 B at 2.38 Å, 11 W at 2.67–3.03 Å
Volume 36.6 Å³ per formula unit, formation energy -76 kJ/mol

### YWB4
Space group Pbam (No. 55), 24 atoms in the conventional cell
Cell: a = 6.018 Å, b = 11.631 Å, c = 3.597 Å
Y ×4 at 0.1272 0.3504 0.5000; neighbours 14 B at 2.66–2.81 Å, 4 W at 3.09–3.12 Å, 5 Y at 3.60–3.81 Å
B ×4 at 0.2870 0.1860 0.0000; neighbours 3 B at 1.81–1.87 Å, 2 W at 2.35 Å, 4 Y at 2.76–2.80 Å
B ×4 at 0.3661 0.0319 0.0000; neighbours 3 B at 1.77–1.85 Å, 2 W at 2.37 Å, 4 Y at 2.75–2.77 Å
B ×4 at 0.3858 0.4526 0.0000; neighbours 3 B at 1.76–1.78 Å, 4 W at 2.36 Å, 2 Y at 2.66 Å
B ×4 at 0.4761 0.3067 0.0000; neighbours 3 B at 1.78–1.87 Å, 2 W at 2.39 Å, 4 Y at 2.72–2.81 Å
W ×4 at 0.1300 0.0844 0.5000; neighbours 10 B at 2.35–2.39 Å, 3 W at 2.51–3.60 Å, 4 Y at 3.09–3.12 Å
Volume 62.9 Å³ per formula unit, formation energy -363 kJ/mol

### YB4
Space group P4/mbm (No. 127), 20 atoms in the conventional cell
Cell: a = 7.078 Å, c = 3.998 Å
Y ×4 at 0.1826 0.6826 0.0000; neighbours 18 B at 2.72–3.05 Å, 7 Y at 3.66–4.00 Å
B ×8 at 0.9618 0.8237 0.5000; neighbours 5 B at 1.71–1.81 Å, 4 Y at 2.73–2.81 Å
B ×4 at 0.5000 0.5000 0.2027; neighbours 5 B at 1.62–1.74 Å, 4 Y at 2.72 Å
B ×4 at 0.5868 0.0868 0.5000; neighbours 3 B at 1.71–1.74 Å, 6 Y at 2.84–3.05 Å
Volume 50.1 Å³ per formula unit, formation energy -308 kJ/mol

### ZrB12
Space group Fm-3m (No. 225), 52 atoms in the conventional cell
Cell: a = 7.377 Å
Zr ×4 at 0.0000 0.5000 0.5000; neighbours 24 B at 2.74 Å
B ×48 at 0.8302 0.1698 0.5000; neighbours 5 B at 1.67–1.77 Å, 2 Zr at 2.74 Å
Volume 100.4 Å³ per formula unit, formation energy -267 kJ/mol

### ZrB6
Space group Amm2 (No. 38), 14 atoms in the conventional cell
Cell: a = 4.057 Å, b = 5.064 Å, c = 6.439 Å
Zr ×2 at 0.5000 0.5000 0.3909; neighbours 18 B at 2.55–3.13 Å, 6 Zr at 4.06–4.10 Å
B ×4 at 0.0000 0.3240 0.1581; neighbours 5 B at 1.63–1.78 Å, 4 Zr at 2.67–3.13 Å
B ×4 at 0.6988 0.5000 0.0151; neighbours 5 B at 1.61–1.77 Å, 3 Zr at 2.55–2.78 Å
B ×4 at 0.0000 0.3294 0.8811; neighbours 5 B at 1.63–1.78 Å, 2 Zr at 2.63 Å
Volume 66.1 Å³ per formula unit, formation energy -68 kJ/mol

### ZrB
Space group Fm-3m (No. 225), 8 atoms in the conventional cell
Cell: a = 4.880 Å
Zr ×4 at 0.5000 0.0000 0.0000; neighbours 6 B at 2.44 Å, 12 Zr at 3.45 Å
B ×4 at 0.0000 0.5000 0.5000; neighbours 6 Zr at 2.44 Å
Volume 29.1 Å³ per formula unit, formation energy -84 kJ/mol


## Relaxed crystal structures (±0.007 eV/atom)

Ba
Space group I4/mmm (No. 139), 2 atoms in the conventional cell
Cell: a = 4.973 Å, c = 4.937 Å
Ba ×2 at 0.0000 0.0000 0.0000
Volume 61.1 Å³ per formula unit, formation energy 0.000 eV/atom
Same arrangement of atoms: Cu, Eu

Ba
Space group P6_3/mmc (No. 194), 2 atoms in the conventional cell
Cell: a = 4.432 Å, c = 7.294 Å
Ba ×2 at 0.3333 0.6667 0.7500
Volume 62.0 Å³ per formula unit, formation energy 0.018 eV/atom
Same arrangement of atoms: Eu

Ba
Space group Fmmm (No. 69), 4 atoms in the conventional cell
Cell: a = 6.254 Å, b = 6.294 Å, c = 6.377 Å
Ba ×4 at 0.5000 0.0000 0.0000
Volume 62.7 Å³ per formula unit, formation energy 0.022 eV/atom